Relaxed crystal structures (calculated, ±0.7 kcal/mol per atom)

Mg6NiBiO8
Space group Cm (No. 8), 32 atoms in the conventional cell
Cell: a = 5.794 Å, b = 5.794 Å, c = 10.740 Å, β = 90.37 °
Mg ×2 at 0.0011 0.0000 0.4804
Mg ×2 at 0.5010 0.0000 0.4775
Mg ×4 at 0.2534 0.2505 0.6761
Mg ×4 at 0.7486 0.7502 0.2793
Ni ×2 at 0.9962 0.0000 0.0770
Bi ×2 at 0.4956 0.0000 0.9853
O ×2 at 0.0036 0.0000 0.6833
O ×2 at 0.9987 0.0000 0.2862
O ×2 at 0.5035 0.0000 0.6907
O ×2 at 0.4987 0.0000 0.2859
O ×4 at 0.7461 0.7501 0.0770
O ×4 at 0.2511 0.2503 0.4845
Volume 180.3 Å³ per formula unit, formation energy -900 kcal/mol

MgNi2Bi2O6
Space group P1 (No. 1), 11 atoms in the conventional cell
Cell: a = 5.483 Å, b = 5.655 Å, c = 6.103 Å, α = 79.72 °, β = 64.76 °, γ = 61.37 °
Mg ×1 at 0.7947 0.4886 0.9041
Ni ×1 at 0.9801 0.9712 0.0791
Ni ×1 at 0.1277 0.4358 0.3008
Bi ×1 at 0.2849 0.8168 0.5224
Bi ×1 at 0.5198 0.1315 0.7974
O ×1 at 0.0614 0.2777 0.0874
O ×1 at 0.4336 0.7904 0.8631
O ×1 at 0.0645 0.2327 0.6027
O ×1 at 0.5646 0.2559 0.0921
O ×1 at 0.9473 0.7786 0.8454
O ×1 at 0.9825 0.8055 0.3896
Volume 150.1 Å³ per formula unit, formation energy -358 kcal/mol

Mg2Bi2O5
Space group P1 (No. 1), 18 atoms in the conventional cell
Cell: a = 3.793 Å, b = 6.160 Å, c = 11.289 Å, α = 88.71 °, β = 86.83 °, γ = 87.26 °
Mg ×1 at 0.0189 0.1331 0.4397
Mg ×1 at 0.4881 0.9541 0.6657
Mg ×1 at 0.7840 0.4476 0.1455
Mg ×1 at 0.4713 0.3723 0.9294
Bi ×1 at 0.1306 0.0030 0.1591
Bi ×1 at 0.9524 0.8121 0.8829
Bi ×1 at 0.4613 0.4574 0.6515
Bi ×1 at 0.5682 0.7051 0.3883
O ×1 at 0.9649 0.4973 0.9758
O ×1 at 0.4625 0.2070 0.7764
O ×1 at 0.9909 0.8351 0.6937
O ×1 at 0.0219 0.2742 0.2718
O ×1 at 0.9911 0.3463 0.5689
O ×1 at 0.0633 0.8532 0.3494
O ×1 at 0.5838 0.7296 0.2001
O ×1 at 0.5487 0.1960 0.0778
O ×1 at 0.5230 0.0084 0.4896
O ×1 at 0.4749 0.6681 0.8344
Volume 131.5 Å³ per formula unit, formation energy -383 kcal/mol


Relaxed crystal structures (±0.03 eV/atom)

### MgBi4O8
Space group P1 (No. 1), 13 atoms in the conventional cell
Cell: a = 6.142 Å, b = 6.302 Å, c = 6.729 Å, α = 63.45 °, β = 74.89 °, γ = 65.92 °
Mg ×1; neighbours 4 O at 1.98–2.02 Å
Bi ×1; neighbours 6 O at 2.03–2.31 Å
Bi ×1; neighbours 6 O at 2.15–2.67 Å
Bi ×1; neighbours 6 O at 2.12–2.81 Å
Bi ×1; neighbours 6 O at 2.12–2.63 Å
O ×1; neighbours 1 Mg at 1.99 Å, 2 Bi at 2.08–2.23 Å
O ×1; neighbours 4 Bi at 2.07–2.62 Å
O ×1; neighbours 3 Bi at 2.12–2.67 Å
O ×1; neighbours 4 Bi at 2.27–2.41 Å
O ×1; neighbours 1 Mg at 2.02 Å, 3 Bi at 2.21–2.45 Å
O ×1; neighbours 1 Mg at 2.02 Å, 3 Bi at 2.15–2.63 Å
O ×1; neighbours 3 Bi at 2.13–2.28 Å
O ×1; neighbours 1 Mg at 1.98 Å, 2 Bi at 2.03–2.81 Å
Volume 211.7 Å³ per formula unit, formation energy -1.211 eV/atom

### MgBi2O5
Space group Pbca (No. 61), 64 atoms in the conventional cell
Cell: a = 5.337 Å, b = 15.818 Å, c = 10.182 Å
Mg ×8; neighbours 6 O at 2.03–2.33 Å
Bi ×8; neighbours 6 O at 2.02–2.15 Å
Bi ×8; neighbours 6 O at 2.13–2.70 Å
O ×8; neighbours 3 Bi at 2.08–2.38 Å
O ×8; neighbours 2 Bi at 2.09–2.13 Å, 1 Mg at 2.10 Å
O ×8; neighbours 2 Mg at 2.09–2.17 Å, 2 Bi at 2.13–2.19 Å
O ×8; neighbours 2 Bi at 2.11–2.15 Å, 2 Mg at 2.12–2.33 Å
O ×8; neighbours 3 Bi at 2.02–2.70 Å, 1 Mg at 2.03 Å
Volume 107.5 Å³ per formula unit, formation energy -1.504 eV/atom

### MgBi4O8
Space group Pm (No. 6), 13 atoms in the conventional cell
Cell: a = 3.433 Å, b = 11.834 Å, c = 5.356 Å, β = 104.40 °
Mg ×1; neighbours 4 O at 2.00–2.04 Å
Bi ×2; neighbours 5 O at 2.12–2.58 Å
Bi ×2; neighbours 6 O at 2.06–2.46 Å
O ×2; neighbours 1 Mg at 2.00 Å, 3 Bi at 2.12–2.58 Å
O ×2; neighbours 3 Bi at 2.17–2.23 Å
O ×1; neighbours 2 Mg at 2.01–2.04 Å, 2 Bi at 2.48 Å
O ×1; neighbours 2 Bi at 2.06 Å
O ×2; neighbours 3 Bi at 2.17–2.33 Å
Volume 210.7 Å³ per formula unit, formation energy -1.140 eV/atom

### MgBi4O10
Space group Cm (No. 8), 30 atoms in the conventional cell
Cell: a = 10.436 Å, b = 4.138 Å, c = 10.942 Å, β = 95.37 °
Mg ×2; neighbours 6 O at 1.96–2.27 Å
Bi ×2; neighbours 6 O at 2.05–2.15 Å
Bi ×2; neighbours 6 O at 1.96–2.40 Å
Bi ×2; neighbours 6 O at 2.10–2.81 Å
Bi ×2; neighbours 6 O at 2.01–2.25 Å
O ×2; neighbours 2 Bi at 2.08–2.25 Å, 2 Mg at 2.23 Å
O ×2; neighbours 1 Mg at 2.05 Å, 2 Bi at 2.07–2.16 Å
O ×2; neighbours 3 Bi at 2.14–2.40 Å, 1 Mg at 2.27 Å
O ×2; neighbours 3 Bi at 2.15–2.18 Å
O ×2; neighbours 2 Bi at 2.05 Å
O ×2; neighbours 2 Bi at 1.96–2.24 Å
O ×2; neighbours 2 Bi at 2.04–2.10 Å
O ×2; neighbours 1 Mg at 1.96 Å, 2 Bi at 2.01–2.35 Å
O ×2; neighbours 3 Bi at 2.08–2.28 Å
O ×2; neighbours 1 Mg at 2.09 Å, 3 Bi at 2.14–2.81 Å
Volume 235.2 Å³ per formula unit, formation energy -1.037 eV/atom

### MgBi4O8
Space group Cm (No. 8), 26 atoms in the conventional cell
Cell: a = 17.026 Å, b = 3.420 Å, c = 10.424 Å, β = 121.14 °
Mg ×2; neighbours 6 O at 2.02–2.37 Å
Bi ×2; neighbours 6 O at 2.08–2.86 Å
Bi ×2; neighbours 6 O at 2.09–2.78 Å
Bi ×2; neighbours 4 O at 2.10–2.31 Å
Bi ×2; neighbours 6 O at 2.02–2.30 Å
O ×2; neighbours 1 Mg at 2.07 Å, 3 Bi at 2.30–2.31 Å
O ×2; neighbours 2 Mg at 2.06 Å, 1 Bi at 2.08 Å
O ×2; neighbours 3 Bi at 2.02–2.62 Å, 2 Mg at 2.37 Å
O ×2; neighbours 1 Mg at 2.02 Å, 3 Bi at 2.09–2.32 Å
O ×2; neighbours 3 Bi at 2.03–2.41 Å
O ×2; neighbours 3 Bi at 2.18–2.21 Å
O ×2; neighbours 3 Bi at 2.12–2.86 Å
O ×2; neighbours 3 Bi at 2.10–2.78 Å
Volume 259.8 Å³ per formula unit, formation energy -1.200 eV/atom

### MgBi2O6
Space group P4_2/mnm (No. 136), 18 atoms in the conventional cell
Cell: a = 4.806 Å, c = 9.681 Å
Mg ×2; neighbours 6 O at 2.07 Å
Bi ×4; neighbours 6 O at 2.08 Å
O ×8; neighbours 1 Mg at 2.08 Å, 2 Bi at 2.08 Å
O ×4; neighbours 1 Mg at 2.07 Å, 2 Bi at 2.09 Å
Volume 111.8 Å³ per formula unit, formation energy -1.364 eV/atom